# Crystal structures (calculated, machine-learned potential, ±4 kJ/mol per atom)

### K4UP2O10
Space group P4_2/nmc (No. 137), 34 atoms in the conventional cell
Cell: a = 6.862 Å, c = 11.757 Å
K ×8; neighbours 7 O at 2.69–2.97 Å
U ×2; neighbours 6 O at 1.82–2.23 Å
P ×4; neighbours 4 O at 1.52–1.57 Å
O ×8; neighbours 1 P at 1.52 Å, 4 K at 2.78–2.97 Å
O ×8; neighbours 1 P at 1.57 Å, 1 U at 2.23 Å, 2 K at 2.85 Å
O ×4; neighbours 1 U at 1.82 Å, 2 K at 2.69 Å
Volume 276.8 Å³ per formula unit, formation energy -4566 kJ/mol

---

### KV3P4O17
Space group P2_12_12_1 (No. 19), 100 atoms in the conventional cell
Cell: a = 7.782 Å, b = 9.995 Å, c = 16.220 Å
K ×4; neighbours 10 O at 2.68–3.30 Å
V ×4; neighbours 6 O at 1.58–2.49 Å
V ×4; neighbours 6 O at 1.61–2.29 Å
V ×4; neighbours 6 O at 1.60–2.34 Å
P ×4; neighbours 4 O at 1.50–1.59 Å
P ×4; neighbours 4 O at 1.49–1.57 Å
P ×4; neighbours 4 O at 1.50–1.58 Å
P ×4; neighbours 4 O at 1.50–1.58 Å
O ×4; neighbours 2 P at 1.57 Å
O ×4; neighbours 2 P at 1.58 Å
O ×4; neighbours 1 P at 1.50 Å, 1 V at 1.98 Å, 1 K at 2.93 Å
O ×4; neighbours 1 P at 1.50 Å, 1 V at 2.01 Å, 1 K at 2.87 Å
O ×4; neighbours 1 P at 1.50 Å, 1 V at 1.97 Å
O ×4; neighbours 1 P at 1.50 Å, 1 V at 2.01 Å, 1 K at 2.68 Å
O ×4; neighbours 2 V at 1.58–2.49 Å, 1 K at 3.30 Å
O ×4; neighbours 1 P at 1.53 Å, 1 V at 1.85 Å
O ×4; neighbours 1 P at 1.53 Å, 1 V at 1.89 Å, 1 K at 2.83 Å
O ×4; neighbours 2 V at 1.60–2.29 Å
O ×4; neighbours 1 P at 1.51 Å, 1 V at 2.01 Å, 1 K at 2.85 Å
O ×4; neighbours 2 V at 1.61–2.34 Å, 1 K at 3.24 Å
O ×4; neighbours 1 P at 1.50 Å, 1 V at 1.97 Å, 1 K at 2.99 Å
O ×4; neighbours 1 P at 1.51 Å, 1 V at 2.00 Å, 1 K at 2.69 Å
O ×4; neighbours 1 P at 1.49 Å, 1 V at 1.97 Å
O ×4; neighbours 1 P at 1.53 Å, 1 V at 1.84 Å
O ×4; neighbours 1 P at 1.54 Å, 1 V at 1.88 Å, 1 K at 2.84 Å
Volume 315.4 Å³ per formula unit, formation energy -6081 kJ/mol

---

### K3VP2O8
Space group P2_1/c (No. 14), 112 atoms in the conventional cell
Cell: a = 9.546 Å, b = 11.003 Å, c = 18.031 Å, β = 121.68 °
K ×4; neighbours 9 O at 2.51–3.46 Å
K ×4; neighbours 8 O at 2.66–3.53 Å
K ×4; neighbours 9 O at 2.60–3.39 Å
K ×4; neighbours 11 O at 2.69–3.49 Å
K ×4; neighbours 8 O at 2.66–3.50 Å
K ×4; neighbours 8 O at 2.58–3.04 Å
V ×4; neighbours 6 O at 1.95–2.10 Å
V ×4; neighbours 6 O at 1.97–2.15 Å
P ×4; neighbours 4 O at 1.52–1.56 Å
P ×4; neighbours 4 O at 1.52–1.56 Å
P ×4; neighbours 4 O at 1.51–1.54 Å
P ×4; neighbours 4 O at 1.51–1.57 Å
O ×4; neighbours 1 P at 1.52 Å, 5 K at 2.71–3.39 Å
O ×4; neighbours 1 P at 1.51 Å, 4 K at 2.51–3.09 Å
O ×4; neighbours 1 P at 1.54 Å, 1 V at 1.95 Å, 3 K at 2.88–3.24 Å
O ×4; neighbours 1 P at 1.57 Å, 1 V at 2.04 Å, 3 K at 2.66–2.94 Å
O ×4; neighbours 1 P at 1.53 Å, 1 V at 2.01 Å, 3 K at 2.78–3.40 Å
O ×4; neighbours 1 P at 1.51 Å, 4 K at 2.67–3.01 Å
O ×4; neighbours 1 P at 1.54 Å, 1 V at 2.10 Å, 3 K at 2.58–3.47 Å
O ×4; neighbours 1 P at 1.54 Å, 1 V at 1.97 Å, 3 K at 2.60–3.49 Å
O ×4; neighbours 1 P at 1.55 Å, 1 V at 2.15 Å, 3 K at 2.70–3.08 Å
O ×4; neighbours 1 P at 1.56 Å, 1 V at 1.98 Å, 3 K at 2.86–3.46 Å
O ×4; neighbours 1 P at 1.54 Å, 1 V at 1.99 Å, 2 K at 2.73–3.03 Å
O ×4; neighbours 1 P at 1.54 Å, 1 V at 2.03 Å, 3 K at 2.69–3.16 Å
O ×4; neighbours 1 P at 1.56 Å, 1 V at 2.04 Å, 4 K at 2.74–3.50 Å
O ×4; neighbours 1 P at 1.52 Å, 4 K at 2.63–2.80 Å
O ×4; neighbours 1 P at 1.54 Å, 1 V at 1.97 Å, 3 K at 2.75–3.53 Å
O ×4; neighbours 1 P at 1.54 Å, 1 V at 2.00 Å, 3 K at 2.78–3.34 Å
Volume 201.5 Å³ per formula unit, formation energy -3519 kJ/mol

---

### KVPO5
Space group Pna2_1 (No. 33), 64 atoms in the conventional cell
Cell: a = 12.712 Å, b = 6.340 Å, c = 10.488 Å
K ×4; neighbours 9 O at 2.66–3.49 Å
K ×4; neighbours 9 O at 2.66–3.15 Å
V ×4; neighbours 6 O at 1.65–2.07 Å
V ×4; neighbours 6 O at 1.65–2.17 Å
P ×4; neighbours 4 O at 1.53–1.55 Å
P ×4; neighbours 4 O at 1.53–1.55 Å
O ×4; neighbours 2 V at 1.65–2.17 Å, 2 K at 2.72–3.08 Å
O ×4; neighbours 2 V at 1.65–2.04 Å, 2 K at 2.79–2.99 Å
O ×4; neighbours 1 P at 1.54 Å, 1 V at 1.96 Å, 2 K at 2.77–2.92 Å
O ×4; neighbours 1 P at 1.55 Å, 1 V at 1.97 Å, 2 K at 2.85–3.00 Å
O ×4; neighbours 1 P at 1.53 Å, 1 V at 1.98 Å, 1 K at 3.15 Å
O ×4; neighbours 1 P at 1.53 Å, 1 V at 1.97 Å, 1 K at 3.49 Å
O ×4; neighbours 1 P at 1.53 Å, 1 V at 2.02 Å, 2 K at 2.74–2.82 Å
O ×4; neighbours 1 P at 1.53 Å, 1 V at 2.07 Å, 2 K at 2.66–2.88 Å
O ×4; neighbours 1 P at 1.55 Å, 1 V at 1.93 Å, 2 K at 2.66–2.92 Å
O ×4; neighbours 1 P at 1.54 Å, 1 V at 2.01 Å, 2 K at 2.66–2.97 Å
Volume 105.6 Å³ per formula unit, formation energy -2021 kJ/mol

---

### KV4P7O24
Space group P-1 (No. 2), 72 atoms in the conventional cell
Cell: a = 10.064 Å, b = 10.197 Å, c = 10.647 Å, α = 109.12 °, β = 111.67 °, γ = 104.56 °
K ×2; neighbours 11 O at 2.80–3.54 Å
V ×2; neighbours 6 O at 1.89–2.10 Å
V ×2; neighbours 6 O at 1.92–2.07 Å
V ×2; neighbours 6 O at 1.94–2.15 Å
V ×2; neighbours 6 O at 1.91–2.13 Å
P ×2; neighbours 4 O at 1.49–1.62 Å
P ×2; neighbours 4 O at 1.51–1.57 Å
P ×2; neighbours 4 O at 1.48–1.58 Å
P ×2; neighbours 4 O at 1.49–1.64 Å
P ×2; neighbours 4 O at 1.47–1.59 Å
P ×2; neighbours 4 O at 1.48–1.60 Å
P ×2; neighbours 4 O at 1.49–1.59 Å
O ×2; neighbours 1 P at 1.52 Å, 1 V at 1.94 Å, 1 K at 2.86 Å
O ×2; neighbours 1 P at 1.57 Å, 2 V at 2.00–2.15 Å, 1 K at 3.38 Å
O ×2; neighbours 1 P at 1.53 Å, 2 V at 2.08–2.10 Å
O ×2; neighbours 2 P at 1.59–1.60 Å, 1 K at 3.54 Å
O ×2; neighbours 1 P at 1.52 Å, 1 V at 1.94 Å, 1 K at 3.40 Å
O ×2; neighbours 1 P at 1.48 Å, 1 V at 2.02 Å, 1 K at 3.20 Å
O ×2; neighbours 1 P at 1.49 Å, 1 V at 2.02 Å
O ×2; neighbours 1 P at 1.49 Å, 1 V at 1.97 Å
O ×2; neighbours 1 P at 1.49 Å, 1 V at 1.97 Å
O ×2; neighbours 1 P at 1.51 Å, 1 V at 1.89 Å
O ×2; neighbours 1 P at 1.55 Å, 2 V at 2.07 Å
O ×2; neighbours 2 P at 1.57–1.64 Å
O ×2; neighbours 1 P at 1.52 Å, 1 V at 1.92 Å, 1 K at 2.80 Å
O ×2; neighbours 1 P at 1.47 Å, 1 V at 2.03 Å
O ×2; neighbours 1 P at 1.53 Å, 1 V at 1.91 Å, 1 K at 3.03 Å
O ×2; neighbours 1 P at 1.50 Å, 1 V at 1.96 Å
O ×2; neighbours 1 P at 1.49 Å, 1 V at 1.94 Å, 1 K at 3.42 Å
O ×2; neighbours 1 P at 1.52 Å, 1 V at 1.95 Å, 1 K at 2.83 Å
O ×2; neighbours 2 P at 1.57–1.62 Å
O ×2; neighbours 2 P at 1.58 Å
O ×2; neighbours 1 P at 1.49 Å, 1 V at 1.93 Å
O ×2; neighbours 1 P at 1.52 Å, 2 V at 2.05–2.13 Å
O ×2; neighbours 1 P at 1.51 Å, 1 V at 2.01 Å, 2 K at 2.99–3.01 Å
O ×2; neighbours 1 P at 1.48 Å, 1 V at 1.96 Å
Volume 434.4 Å³ per formula unit, formation energy -8952 kJ/mol

---

### K2V2P4O15
Space group Pbca (No. 61), 184 atoms in the conventional cell
Cell: a = 9.513 Å, b = 22.024 Å, c = 11.513 Å
K ×8; neighbours 11 O at 2.71–3.36 Å
K ×8; neighbours 11 O at 2.66–3.49 Å
V ×8; neighbours 6 O at 1.61–2.21 Å
V ×8; neighbours 6 O at 1.59–2.28 Å
P ×8; neighbours 4 O at 1.48–1.58 Å
P ×8; neighbours 4 O at 1.50–1.63 Å
P ×8; neighbours 4 O at 1.49–1.58 Å
P ×8; neighbours 4 O at 1.50–1.62 Å
O ×8; neighbours 2 P at 1.58 Å, 1 K at 3.36 Å
O ×8; neighbours 1 P at 1.51 Å, 1 V at 2.00 Å, 2 K at 2.71–3.08 Å
O ×8; neighbours 1 P at 1.50 Å, 1 V at 2.21 Å, 2 K at 2.80–2.85 Å
O ×8; neighbours 1 P at 1.49 Å, 1 V at 2.03 Å, 1 K at 3.04 Å
O ×8; neighbours 1 P at 1.51 Å, 1 V at 1.98 Å, 1 K at 2.99 Å
O ×8; neighbours 1 V at 1.61 Å, 3 K at 2.74–2.82 Å
O ×8; neighbours 1 P at 1.51 Å, 1 V at 2.00 Å, 2 K at 2.66–3.32 Å
O ×8; neighbours 2 P at 1.56–1.62 Å
O ×8; neighbours 1 P at 1.49 Å, 1 V at 2.04 Å, 1 K at 2.68 Å
O ×8; neighbours 1 P at 1.51 Å, 1 V at 2.03 Å, 2 K at 2.89–3.07 Å
O ×8; neighbours 1 P at 1.50 Å, 1 V at 1.98 Å
O ×8; neighbours 1 P at 1.48 Å, 1 V at 2.28 Å, 2 K at 2.72–3.21 Å
O ×8; neighbours 1 V at 1.59 Å, 1 K at 3.09 Å
O ×8; neighbours 1 P at 1.52 Å, 1 V at 2.00 Å, 3 K at 2.95–3.49 Å
O ×8; neighbours 2 P at 1.58–1.63 Å, 1 K at 3.47 Å
Volume 301.5 Å³ per formula unit, formation energy -5718 kJ/mol

---

### KV2P3O15
Space group P2_1/c (No. 14), 84 atoms in the conventional cell
Cell: a = 6.220 Å, b = 9.908 Å, c = 18.680 Å, β = 106.10 °
K ×4; neighbours 11 O at 2.59–3.47 Å
V ×4; neighbours 6 O at 1.57–2.26 Å
V ×4; neighbours 6 O at 1.57–2.56 Å
P ×4; neighbours 4 O at 1.48–1.66 Å
P ×4; neighbours 4 O at 1.51–1.63 Å
P ×4; neighbours 4 O at 1.47–1.58 Å
O ×4; neighbours 1 P at 1.53 Å, 1 V at 1.89 Å, 1 K at 3.09 Å
O ×4; neighbours 1 O at 1.46 Å, 1 P at 1.66 Å, 2 K at 3.22–3.45 Å
O ×4; neighbours 1 P at 1.52 Å, 1 V at 1.93 Å, 1 K at 3.47 Å
O ×4; neighbours 1 P at 1.48 Å, 1 V at 2.26 Å, 1 K at 2.78 Å
O ×4; neighbours 1 V at 1.57 Å
O ×4; neighbours 1 P at 1.51 Å, 1 V at 1.98 Å, 1 K at 2.75 Å
O ×4; neighbours 1 O at 1.46 Å, 1 P at 1.63 Å
O ×4; neighbours 1 P at 1.52 Å, 1 V at 1.87 Å
O ×4; neighbours 1 P at 1.51 Å, 1 V at 1.94 Å
O ×4; neighbours 1 V at 2.56 Å, 1 K at 3.38 Å
O ×4; neighbours 1 V at 1.57 Å, 1 K at 3.04 Å
O ×4; neighbours 1 P at 1.56 Å, 1 V at 1.84 Å
O ×4; neighbours 1 P at 1.58 Å, 1 V at 1.83 Å, 1 K at 3.03 Å
O ×4; neighbours 1 P at 1.47 Å, 1 K at 2.59 Å
O ×4; neighbours 1 P at 1.55 Å, 1 V at 1.89 Å, 1 K at 3.34 Å
Volume 276.5 Å³ per formula unit, formation energy -4062 kJ/mol

---

### KV2PO8
Space group Pna2_1 (No. 33), 96 atoms in the conventional cell
Cell: a = 13.872 Å, b = 4.705 Å, c = 19.746 Å
K ×4; neighbours 12 O at 2.72–3.51 Å
K ×4; neighbours 11 O at 2.73–3.37 Å
V ×4; neighbours 5 O at 1.59–1.99 Å
V ×4; neighbours 5 O at 1.60–2.01 Å
V ×4; neighbours 5 O at 1.59–1.99 Å
V ×4; neighbours 5 O at 1.60–2.02 Å
P ×4; neighbours 4 O at 1.52 Å
P ×4; neighbours 4 O at 1.52–1.54 Å
O ×4; neighbours 1 P at 1.52 Å, 1 V at 1.93 Å, 1 K at 3.42 Å
O ×4; neighbours 1 P at 1.53 Å, 1 V at 1.94 Å, 1 K at 2.87 Å
O ×4; neighbours 1 V at 1.60 Å, 2 K at 2.90–3.25 Å
O ×4; neighbours 1 V at 1.59 Å, 2 K at 2.83–2.98 Å
O ×4; neighbours 2 V at 1.69–2.01 Å, 2 K at 2.92–3.36 Å
O ×4; neighbours 1 P at 1.54 Å, 1 V at 1.94 Å, 2 K at 2.72–3.11 Å
O ×4; neighbours 1 P at 1.54 Å, 1 V at 1.91 Å
O ×4; neighbours 2 V at 1.70–1.99 Å, 1 K at 2.80 Å
O ×4; neighbours 1 P at 1.54 Å, 1 V at 1.91 Å, 1 K at 3.51 Å
O ×4; neighbours 1 P at 1.53 Å, 1 V at 1.94 Å, 1 K at 2.80 Å
O ×4; neighbours 1 V at 1.60 Å, 2 K at 2.90–3.20 Å
O ×4; neighbours 1 P at 1.54 Å, 1 V at 1.94 Å, 2 K at 2.73–3.00 Å
O ×4; neighbours 2 V at 1.69–1.99 Å, 1 K at 2.78 Å
O ×4; neighbours 2 V at 1.69–2.02 Å, 2 K at 2.87–3.34 Å
O ×4; neighbours 1 P at 1.52 Å, 1 V at 1.92 Å, 1 K at 3.37 Å
O ×4; neighbours 1 V at 1.59 Å, 2 K at 2.77–3.03 Å
Volume 161.1 Å³ per formula unit, formation energy -2857 kJ/mol